Crystal structures (calculated, from a machine-learned potential, ±0.04 eV per atom)

CeZr6P9O36
Space group P-3c1 (No. 165), 104 atoms in the conventional cell
Cell: a = 8.771 Å, c = 23.070 Å
Ce ×2 at 0.0000 0.0000 0.0000
Zr ×4 at 0.3333 0.6667 0.0266
Zr ×4 at 0.6667 0.3333 0.6874
Zr ×4 at 0.0000 0.0000 0.1507
P ×6 at 0.0000 0.7086 0.2500
P ×12 at 0.0542 0.6786 0.9203
O ×12 at 0.1717 0.1786 0.9170
O ×12 at 0.5039 0.6201 0.0730
O ×12 at 0.3214 0.4692 0.8655
O ×12 at 0.1601 0.6915 0.2607
O ×12 at 0.7943 0.8281 0.6969
O ×12 at 0.4494 0.2785 0.5261
Volume 768.5 Å³ per formula unit, formation energy -161.31 eV per formula unit

NpO2F2
Space group R-3m (No. 166), 15 atoms in the conventional cell
Cell: a = 4.175 Å, c = 15.605 Å
Np ×3 at 0.3333 0.6667 0.6667
O ×6 at 0.3333 0.6667 0.5553
F ×6 at 0.0000 0.0000 0.3348
Volume 78.5 Å³ per formula unit, formation energy -15.87 eV per formula unit